# Crystal structures (calculated, ±3 kJ/mol per atom)

Pb2Si4O11
Space group Pna2_1 (No. 33), 68 atoms in the conventional cell
Cell: a = 8.447 Å, b = 9.662 Å, c = 12.949 Å
Si ×4 at 0.6876 0.4405 0.7306; neighbours 4 O at 1.61–1.63 Å
Si ×4 at 0.1912 0.5588 0.7737; neighbours 4 O at 1.61–1.63 Å
Si ×4 at 0.3700 0.3131 0.7040; neighbours 4 O at 1.60–1.63 Å
Si ×4 at 0.8697 0.6855 0.7994; neighbours 4 O at 1.61–1.63 Å
Pb ×4 at 0.5357 0.4368 0.4769; neighbours 5 O at 2.24–2.42 Å
Pb ×4 at 0.0266 0.5506 0.0298; neighbours 4 O at 2.32–2.50 Å
O ×4 at 0.2221 0.4215 0.7041; neighbours 2 Si at 1.62 Å
O ×4 at 0.7205 0.5788 0.7983; neighbours 2 Si at 1.62 Å
O ×4 at 0.3178 0.1747 0.7656; neighbours 2 Si at 1.62 Å
O ×4 at 0.8198 0.8248 0.7384; neighbours 2 Si at 1.62 Å
O ×4 at 0.5128 0.3892 0.7661; neighbours 2 Si at 1.62 Å
O ×4 at 0.0150 0.6099 0.7397; neighbours 2 Si at 1.62 Å
O ×4 at 0.4231 0.2753 0.5885; neighbours 1 Si at 1.60 Å, 2 Pb at 2.33 Å
O ×4 at 0.9179 0.7194 0.9166; neighbours 1 Si at 1.61 Å, 2 Pb at 2.27–2.38 Å
O ×4 at 0.7038 0.4667 0.6085; neighbours 1 Si at 1.61 Å, 2 Pb at 2.24–2.50 Å
O ×4 at 0.2083 0.5324 0.8956; neighbours 1 Si at 1.61 Å, 2 Pb at 2.32–2.42 Å
O ×4 at 0.3340 0.5979 0.5032; neighbours 1 Pb at 2.33 Å
Volume 264.2 Å³ per formula unit, formation energy -3901 kJ/mol

Ca2MnAlO5
Space group Pm (No. 6), 36 atoms in the conventional cell
Cell: a = 7.473 Å, b = 7.484 Å, c = 7.547 Å, β = 90.14 °
Ca ×2 at 0.7554 0.7268 0.7433; neighbours 8 O at 2.29–2.62 Å
Ca ×2 at 0.2587 0.7375 0.7490; neighbours 10 O at 2.40–2.95 Å
Ca ×2 at 0.7732 0.7327 0.2093; neighbours 8 O at 2.38–2.95 Å
Ca ×2 at 0.2497 0.7528 0.2807; neighbours 9 O at 2.36–2.99 Å
Mn ×1 at 0.0141 0.5000 0.9847; neighbours 6 O at 1.86–2.21 Å
Mn ×1 at 0.5192 0.5000 0.9954; neighbours 6 O at 1.85–2.24 Å
Mn ×1 at 0.9804 0.0000 0.5028; neighbours 5 O at 1.91–2.04 Å
Mn ×1 at 0.5150 0.0000 0.4987; neighbours 5 O at 1.88–2.13 Å
Al ×1 at 0.0426 0.0000 0.0048; neighbours 4 O at 1.71–1.75 Å
Al ×1 at 0.4774 0.0000 0.0210; neighbours 4 O at 1.71–1.74 Å
Al ×1 at 0.0237 0.5000 0.4883; neighbours 5 O at 1.74–1.89 Å
Al ×1 at 0.4884 0.5000 0.4908; neighbours 5 O at 1.74–1.87 Å
O ×1 at 0.7656 0.5000 0.9763; neighbours 2 Mn at 1.85 Å, 4 Ca at 2.44–2.48 Å
O ×1 at 0.2677 0.5000 0.0132; neighbours 2 Mn at 1.88–1.91 Å, 4 Ca at 2.67–2.77 Å
O ×1 at 0.7475 0.0000 0.6052; neighbours 2 Mn at 1.91 Å, 2 Ca at 2.30 Å
O ×1 at 0.2354 0.0000 0.5517; neighbours 2 Mn at 1.94–2.13 Å, 4 Ca at 2.47–2.76 Å
O ×1 at 0.2561 0.5000 0.4676; neighbours 2 Al at 1.74 Å, 4 Ca at 2.36–2.77 Å
O ×1 at 0.2639 0.0000 0.9318; neighbours 2 Al at 1.73–1.74 Å, 2 Ca at 2.40 Å
O ×1 at 0.0225 0.5000 0.7304; neighbours 1 Al at 1.83 Å, 1 Mn at 1.92 Å, 4 Ca at 2.51–2.62 Å
O ×1 at 0.5102 0.5000 0.7351; neighbours 1 Al at 1.85 Å, 1 Mn at 1.96 Å, 4 Ca at 2.50–2.59 Å
O ×1 at 0.0082 0.0000 0.2339; neighbours 1 Al at 1.75 Å, 1 Mn at 2.04 Å, 4 Ca at 2.61–2.67 Å
O ×1 at 0.4476 0.0000 0.2491; neighbours 1 Al at 1.74 Å, 1 Mn at 1.95 Å, 2 Ca at 2.38 Å
O ×1 at 0.9881 0.5000 0.2402; neighbours 1 Al at 1.89 Å, 1 Mn at 1.94 Å, 4 Ca at 2.38–2.74 Å
O ×1 at 0.5588 0.5000 0.2570; neighbours 1 Al at 1.84 Å, 1 Mn at 2.00 Å, 4 Ca at 2.39–2.99 Å
O ×2 at 0.9774 0.7894 0.9426; neighbours 1 Al at 1.71 Å, 1 Mn at 2.21 Å, 3 Ca at 2.29–2.59 Å
O ×2 at 0.5642 0.7943 0.9700; neighbours 1 Al at 1.71 Å, 1 Mn at 2.24 Å, 3 Ca at 2.29–2.86 Å
O ×2 at 0.9655 0.7404 0.4872; neighbours 1 Al at 1.85 Å, 1 Mn at 1.95 Å, 4 Ca at 2.50–2.95 Å
O ×2 at 0.5145 0.7484 0.5039; neighbours 1 Al at 1.87 Å, 1 Mn at 1.88 Å, 4 Ca at 2.55–2.95 Å
Volume 105.5 Å³ per formula unit, formation energy -2561 kJ/mol

* * *

# Crystal structures (±0.05 eV per atom)

### Ce3AsS3
Space group P2_13 (No. 198), 28 atoms in the conventional cell
Cell: a = 8.667 Å
Ce ×12 at 0.6240 0.4994 0.2513; neighbours 6 S at 2.91–3.11 Å, 2 As at 2.95–3.05 Å
As ×4 at 0.3267 0.3267 0.3267; neighbours 6 Ce at 2.95–3.05 Å
S ×4 at 0.5725 0.4275 0.9275; neighbours 6 Ce at 2.91–3.11 Å
S ×4 at 0.1757 0.3243 0.6757; neighbours 6 Ce at 2.91–3.08 Å
S ×4 at 0.9230 0.4230 0.0770; neighbours 6 Ce at 2.93–3.07 Å
Volume 162.7 Å³ per formula unit, formation energy -15.79 eV per formula unit

### MgFe2O4
Space group Pnma (No. 62), 28 atoms in the conventional cell
Cell: a = 9.081 Å, b = 2.892 Å, c = 10.254 Å
Mg ×4 at 0.7474 0.2500 0.6522; neighbours 7 O at 2.18–2.29 Å
Fe ×4 at 0.9383 0.2500 0.8813; neighbours 6 O at 1.94–2.08 Å
Fe ×4 at 0.9094 0.2500 0.3980; neighbours 6 O at 1.92–2.07 Å
O ×4 at 0.6998 0.2500 0.3193; neighbours 3 Fe at 2.02–2.07 Å, 2 Mg at 2.29 Å
O ×4 at 0.6239 0.2500 0.0382; neighbours 3 Fe at 2.06 Å, 2 Mg at 2.20 Å
O ×4 at 0.5483 0.2500 0.7804; neighbours 3 Fe at 1.92 Å, 1 Mg at 2.24 Å
O ×4 at 0.9063 0.2500 0.0705; neighbours 3 Fe at 1.96–2.08 Å, 2 Mg at 2.18 Å
Volume 67.3 Å³ per formula unit, formation energy -14.23 eV per formula unit

### Li32Mn11Cr5O48
Space group P1 (No. 1), 96 atoms in the conventional cell
Cell: a = 4.897 Å, b = 4.897 Å, c = 37.625 Å, α = 90.95 °, β = 90.95 °, γ = 119.56 °
Li: neighbours 6 O at 2.00–2.23 Å
Mn: neighbours 6 O at 1.88–1.91 Å
Cr: neighbours 6 O at 1.85–1.95 Å
O: neighbours 1 to 2 Mn at 1.88–1.91 Å, 4 Li at 2.00–2.23 Å, 0 to 1 Cr at 1.85–1.95 Å
Volume 784.3 Å³ per formula unit, formation energy -212.86 eV per formula unit

### MgSm5
Space group R32 (No. 155), 18 atoms in the conventional cell
Cell: a = 6.115 Å, c = 17.030 Å
Sm ×9 at 0.3247 0.9914 0.3333; neighbours 2 Mg at 3.48 Å, 12 Sm at 3.49–4.91 Å
Sm ×6 at 0.6667 0.3333 0.1677; neighbours 12 Sm at 3.49–4.91 Å, 3 Mg at 3.53 Å
Mg ×3 at 0.3333 0.6667 0.1667; neighbours 12 Sm at 3.48–3.53 Å
Volume 183.8 Å³ per formula unit, formation energy 0.01 eV per formula unit
Same arrangement of atoms: MgLa5, MgNd5

### GeBr4
Space group Pa-3 (No. 205), 40 atoms in the conventional cell
Cell: a = 10.981 Å
Ge ×8 at 0.3701 0.1299 0.8701; neighbours 4 Br at 2.27 Å
Br ×24 at 0.9937 0.2504 0.0154; neighbours 1 Ge at 2.27 Å
Br ×8 at 0.7510 0.2510 0.2490; neighbours 1 Ge at 2.27 Å
Volume 165.5 Å³ per formula unit, formation energy -3.58 eV per formula unit
Same arrangement of atoms: SiI4, SnI4, HfBr4, TiBr4

### Al2O3
Space group P1 (No. 1), 100 atoms in the conventional cell
Cell: a = 10.006 Å, b = 10.040 Å, c = 10.590 Å, α = 91.55 °, β = 93.79 °, γ = 93.16 °
Al: neighbours 4 to 5 O at 1.69–2.18 Å
O: neighbours 2 to 4 Al at 1.69–2.18 Å
Volume 53.0 Å³ per formula unit, formation energy -16.19 eV per formula unit